# Crystal structures (computed, from a machine-learned potential, ±0.03 eV per atom)

Li3Ni5O10
Space group P1 (No. 1), 18 atoms in the conventional cell
Cell: a = 4.898 Å, b = 4.987 Å, c = 7.338 Å, α = 72.01 °, β = 71.19 °, γ = 80.07 °
Li ×1 at 0.2256 0.5046 0.5827; neighbours 6 O at 2.02–2.28 Å
Li ×1 at 0.5002 0.9991 0.5008; neighbours 6 O at 1.91–2.09 Å
Li ×1 at 0.7737 0.4948 0.4234; neighbours 6 O at 2.01–2.27 Å
Ni ×1 at 0.1069 0.9973 0.3020; neighbours 6 O at 1.84–1.93 Å
Ni ×1 at 0.0028 0.5006 0.9968; neighbours 6 O at 1.99–2.10 Å
Ni ×1 at 0.3037 0.9900 0.8972; neighbours 6 O at 1.86–2.02 Å
Ni ×1 at 0.6969 0.0088 0.1006; neighbours 6 O at 1.86–1.90 Å
Ni ×1 at 0.8934 0.0035 0.6987; neighbours 6 O at 1.85–1.92 Å
O ×1 at 0.0349 0.7897 0.1409; neighbours 4 Ni at 1.87–2.09 Å, 1 Li at 2.27 Å
O ×1 at 0.1153 0.2193 0.4605; neighbours 2 Ni at 1.85 Å, 3 Li at 2.01–2.12 Å
O ×1 at 0.3443 0.2044 0.0583; neighbours 4 Ni at 1.88–2.10 Å
O ×1 at 0.2203 0.7766 0.7556; neighbours 3 Ni at 1.87–1.99 Å, 2 Li at 2.05–2.12 Å
O ×1 at 0.4547 0.7915 0.3314; neighbours 2 Ni at 1.86 Å, 3 Li at 1.93–2.09 Å
O ×1 at 0.5470 0.2059 0.6667; neighbours 2 Ni at 1.86 Å, 3 Li at 1.91–2.08 Å
O ×1 at 0.7834 0.2258 0.2401; neighbours 3 Ni at 1.88–1.99 Å, 2 Li at 2.09–2.16 Å
O ×1 at 0.6752 0.7839 0.9451; neighbours 4 Ni at 1.87–2.01 Å
O ×1 at 0.8860 0.7817 0.5383; neighbours 2 Ni at 1.84–1.86 Å, 3 Li at 2.02–2.09 Å
O ×1 at 0.9358 0.2224 0.8607; neighbours 4 Ni at 1.88–2.06 Å, 1 Li at 2.28 Å
Volume 160.8 Å³ per formula unit, formation energy -23.17 eV per formula unit

---

Li5NiO4
Space group Pbca (No. 61), 80 atoms in the conventional cell
Cell: a = 5.012 Å, b = 16.018 Å, c = 9.373 Å
Li ×8 at 0.9181 0.0655 0.4696; neighbours 4 O at 1.81–2.20 Å
Li ×8 at 0.0120 0.2276 0.4542; neighbours 5 O at 2.01–2.21 Å
Li ×8 at 0.0105 0.5293 0.2747; neighbours 4 O at 1.92–2.23 Å
Li ×8 at 0.6015 0.1790 0.3197; neighbours 4 O at 1.93–2.14 Å
Li ×8 at 0.3817 0.3348 0.3064; neighbours 3 O at 1.85–1.89 Å
Ni ×8 at 0.8566 0.3836 0.4585; neighbours 4 O at 1.82–1.89 Å
O ×8 at 0.2006 0.3497 0.4767; neighbours 5 Li at 1.81–2.18 Å, 1 Ni at 1.82 Å
O ×8 at 0.7168 0.2914 0.3588; neighbours 5 Li at 1.88–2.05 Å, 1 Ni at 1.88 Å
O ×8 at 0.7143 0.4745 0.3711; neighbours 1 Ni at 1.82 Å, 4 Li at 1.85–2.20 Å
O ×8 at 0.2776 0.6214 0.3534; neighbours 1 Ni at 1.89 Å, 6 Li at 1.96–2.23 Å
Volume 94.1 Å³ per formula unit, formation energy -17.43 eV per formula unit

---

Li5Ni6O12
Space group P1 (No. 1), 23 atoms in the conventional cell
Cell: a = 5.758 Å, b = 6.343 Å, c = 6.355 Å, α = 70.95 °, β = 65.02 °, γ = 76.34 °
Li ×1 at 0.2566 0.0052 0.4938; neighbours 6 O at 2.06–2.15 Å
Li ×1 at 0.4237 0.6559 0.8480; neighbours 6 O at 2.01–2.23 Å
Li ×1 at 0.9099 0.6612 0.8408; neighbours 6 O at 2.05–2.15 Å
Li ×1 at 0.0872 0.3346 0.1649; neighbours 6 O at 1.98–2.26 Å
Li ×1 at 0.7415 0.0143 0.4798; neighbours 6 O at 2.00–2.29 Å
Ni ×1 at 0.0037 0.0018 0.0024; neighbours 6 O at 1.87–2.11 Å
Ni ×1 at 0.6618 0.6626 0.3322; neighbours 6 O at 1.86–2.10 Å
Ni ×1 at 0.3359 0.3319 0.6626; neighbours 6 O at 1.87–1.90 Å
Ni ×1 at 0.8299 0.3344 0.6718; neighbours 6 O at 1.86–2.05 Å
Ni ×1 at 0.5042 0.0023 0.9988; neighbours 6 O at 1.85–2.10 Å
Ni ×1 at 0.1633 0.6654 0.3349; neighbours 6 O at 1.87–2.10 Å
O ×1 at 0.0040 0.3177 0.8996; neighbours 3 Ni at 1.87–2.05 Å, 2 Li at 1.98–2.06 Å
O ×1 at 0.1208 0.9851 0.2422; neighbours 3 Ni at 1.88–2.10 Å, 3 Li at 2.07–2.10 Å
O ×1 at 0.6243 0.9748 0.2414; neighbours 3 Ni at 1.86–2.08 Å, 2 Li at 2.00–2.06 Å
O ×1 at 0.5421 0.6920 0.0893; neighbours 3 Ni at 1.85–2.09 Å, 2 Li at 2.01–2.05 Å
O ×1 at 0.7781 0.6470 0.5771; neighbours 3 Ni at 1.86–2.10 Å, 3 Li at 2.04–2.19 Å
O ×1 at 0.2785 0.6465 0.5763; neighbours 3 Ni at 1.87–2.10 Å, 3 Li at 2.08–2.23 Å
O ×1 at 0.6769 0.3486 0.4327; neighbours 3 Ni at 1.88–2.02 Å, 2 Li at 2.01–2.26 Å
O ×1 at 0.1796 0.3472 0.4473; neighbours 3 Ni at 1.90–1.92 Å, 2 Li at 2.06–2.10 Å
O ×1 at 0.4717 0.3199 0.8869; neighbours 3 Ni at 1.87–1.94 Å, 2 Li at 2.03–2.18 Å
O ×1 at 0.3884 0.0185 0.7535; neighbours 3 Ni at 1.87–2.11 Å, 3 Li at 2.04–2.16 Å
O ×1 at 0.8880 0.0205 0.7618; neighbours 3 Ni at 1.87–2.09 Å, 3 Li at 2.09–2.29 Å
O ×1 at 0.0468 0.6793 0.0953; neighbours 3 Ni at 1.88–2.09 Å, 3 Li at 2.06–2.12 Å
Volume 197.6 Å³ per formula unit, formation energy -33.57 eV per formula unit

---

Li6Ni5O10
Space group P1 (No. 1), 21 atoms in the conventional cell
Cell: a = 5.107 Å, b = 5.470 Å, c = 7.654 Å, α = 70.81 °, β = 71.39 °, γ = 68.20 °
Li ×1 at 0.1534 0.1086 0.9639; neighbours 4 O at 1.85–2.06 Å
Li ×1 at 0.7103 0.0677 0.7419; neighbours 4 O at 1.86–2.06 Å
Li ×1 at 0.7366 0.9359 0.3978; neighbours 4 O at 1.83–2.13 Å
Li ×1 at 0.2850 0.9301 0.2541; neighbours 4 O at 1.87–2.02 Å
Li ×1 at 0.2798 0.0617 0.5894; neighbours 4 O at 1.88–2.04 Å
Li ×1 at 0.8396 0.8906 0.0406; neighbours 4 O at 1.84–2.06 Å
Ni ×1 at 0.9072 0.5018 0.6947; neighbours 6 O at 1.88–1.94 Å
Ni ×1 at 0.3039 0.5162 0.8997; neighbours 6 O at 2.02–2.16 Å
Ni ×1 at 0.0966 0.4949 0.3042; neighbours 6 O at 1.88–2.12 Å
Ni ×1 at 0.6919 0.4862 0.1049; neighbours 6 O at 2.04–2.17 Å
Ni ×1 at 0.5028 0.5000 0.5001; neighbours 6 O at 1.86–2.08 Å
O ×1 at 0.1071 0.2909 0.1454; neighbours 2 Li at 1.87 Å, 3 Ni at 1.88–2.06 Å
O ×1 at 0.7435 0.2720 0.9132; neighbours 3 Ni at 1.89–2.16 Å, 3 Li at 1.94–2.06 Å
O ×1 at 0.2983 0.2966 0.7240; neighbours 3 Li at 1.85–2.03 Å, 3 Ni at 1.93–2.09 Å
O ×1 at 0.2536 0.7331 0.0837; neighbours 3 Li at 1.90–2.06 Å, 3 Ni at 1.91–2.17 Å
O ×1 at 0.9187 0.2887 0.5395; neighbours 2 Li at 1.88–1.91 Å, 3 Ni at 1.89–2.07 Å
O ×1 at 0.8922 0.7105 0.8520; neighbours 2 Li at 1.86–1.90 Å, 3 Ni at 1.88–2.10 Å
O ×1 at 0.4963 0.2841 0.3584; neighbours 2 Li at 1.83–2.04 Å, 3 Ni at 1.86–2.04 Å
O ×1 at 0.5340 0.7034 0.6507; neighbours 3 Ni at 1.89–2.06 Å, 2 Li at 1.91–2.13 Å
O ×1 at 0.0809 0.7062 0.4656; neighbours 2 Li at 1.86–1.94 Å, 3 Ni at 1.89–2.08 Å
O ×1 at 0.6683 0.7208 0.2762; neighbours 3 Li at 1.84–1.90 Å, 3 Ni at 1.89–2.12 Å
Volume 182.7 Å³ per formula unit, formation energy -32.31 eV per formula unit

---

Li9Ni2O8
Space group Pca2_1 (No. 29), 76 atoms in the conventional cell
Cell: a = 8.896 Å, b = 9.302 Å, c = 8.986 Å
Li ×4 at 0.6322 0.1480 0.1361; neighbours 4 O at 1.89–1.96 Å
Li ×4 at 0.1107 0.1340 0.8356; neighbours 4 O at 1.91–2.06 Å
Li ×4 at 0.8421 0.1346 0.3613; neighbours 4 O at 1.91–2.00 Å
Li ×4 at 0.1201 0.0922 0.4237; neighbours 4 O at 1.92–2.14 Å
Li ×4 at 0.6176 0.6348 0.3582; neighbours 4 O at 1.83–2.16 Å
Li ×4 at 0.1097 0.6365 0.6514; neighbours 4 O at 1.96–2.06 Å
Li ×4 at 0.6528 0.6294 0.6267; neighbours 4 O at 1.89–1.99 Å
Li ×4 at 0.6188 0.6011 0.8936; neighbours 4 O at 1.90–2.03 Å
Li ×4 at 0.1148 0.5908 0.1009; neighbours 4 O at 1.87–2.03 Å
Ni ×4 at 0.1253 0.1269 0.1244; neighbours 4 O at 1.78–1.84 Å
Ni ×4 at 0.1496 0.6311 0.3759; neighbours 4 O at 1.78–1.89 Å
O ×4 at 0.2707 0.2443 0.4965; neighbours 1 Ni at 1.84 Å, 5 Li at 1.96–2.16 Å
O ×4 at 0.0165 0.2240 0.2569; neighbours 1 Ni at 1.78 Å, 4 Li at 1.83–2.14 Å
O ×4 at 0.0618 0.9968 0.9937; neighbours 1 Ni at 1.78 Å, 4 Li at 1.91–1.96 Å
O ×4 at 0.2185 0.0102 0.2520; neighbours 1 Ni at 1.78 Å, 4 Li at 1.93–2.05 Å
O ×4 at 0.2426 0.7322 0.0054; neighbours 1 Ni at 1.78 Å, 4 Li at 1.89–2.06 Å
O ×4 at 0.0088 0.7163 0.2501; neighbours 1 Ni at 1.86 Å, 5 Li at 1.91–2.03 Å
O ×4 at 0.0378 0.5031 0.4963; neighbours 5 Li at 1.87–1.99 Å, 1 Ni at 1.89 Å
O ×4 at 0.2507 0.5016 0.2567; neighbours 1 Ni at 1.85 Å, 5 Li at 1.89–2.03 Å
Volume 185.9 Å³ per formula unit, formation energy -32.18 eV per formula unit

---

Li2Ni3O6
Space group Cc (No. 9), 44 atoms in the conventional cell
Cell: a = 8.274 Å, b = 4.991 Å, c = 9.979 Å, β = 104.91 °
Li ×4 at 0.4899 0.1103 0.2426; neighbours 6 O at 2.02–2.37 Å
Li ×4 at 0.1509 0.8991 0.7429; neighbours 6 O at 2.03–2.27 Å
Ni ×4 at 0.5870 0.0669 0.5029; neighbours 6 O at 1.85–2.07 Å
Ni ×4 at 0.2533 0.9296 0.0018; neighbours 6 O at 1.85–1.90 Å
Ni ×4 at 0.9170 0.0687 0.4935; neighbours 6 O at 1.85–2.10 Å
O ×4 at 0.5580 0.5799 0.8912; neighbours 3 Ni at 1.86–2.07 Å, 2 Li at 2.04–2.12 Å
O ×4 at 0.2868 0.7479 0.6012; neighbours 3 Ni at 1.87–1.93 Å, 2 Li at 2.02–2.16 Å
O ×4 at 0.7174 0.8955 0.3993; neighbours 3 Ni at 1.88–1.90 Å, 2 Li at 2.11–2.37 Å
O ×4 at 0.4557 0.7877 0.1085; neighbours 3 Ni at 1.85–2.10 Å, 2 Li at 2.04–2.07 Å
O ×4 at 0.6128 0.7073 0.6060; neighbours 3 Ni at 1.85–2.05 Å, 2 Li at 2.03–2.11 Å
O ×4 at 0.3835 0.9327 0.3920; neighbours 3 Ni at 1.85–2.06 Å, 2 Li at 2.11–2.27 Å
Volume 99.6 Å³ per formula unit, formation energy -14.85 eV per formula unit

---

LiNiO2
Space group Cmc2_1 (No. 36), 16 atoms in the conventional cell
Cell: a = 2.748 Å, b = 5.077 Å, c = 9.560 Å
Li ×4 at 0.0000 0.6414 0.7571; neighbours 6 O at 2.05–2.17 Å
Ni ×4 at 0.5000 0.8261 0.9990; neighbours 6 O at 1.88–2.11 Å
O ×4 at 0.0000 0.9676 0.8867; neighbours 3 Ni at 1.89–2.11 Å, 3 Li at 2.05–2.07 Å
O ×4 at 0.5000 0.8153 0.6111; neighbours 3 Ni at 1.88–2.11 Å, 3 Li at 2.15–2.17 Å
Volume 33.3 Å³ per formula unit, formation energy -6.12 eV per formula unit

---

Li2NiO2
Space group R-3m (No. 166), 15 atoms in the conventional cell
Cell: a = 3.015 Å, c = 19.151 Å
Li ×6 at 0.0000 0.0000 0.2382; neighbours 3 O at 1.85 Å
Ni ×3 at 0.6667 0.3333 0.3333; neighbours 6 O at 2.11 Å
O ×6 at 0.3333 0.6667 0.0625; neighbours 3 Li at 1.85 Å, 3 Ni at 2.11 Å
Volume 50.3 Å³ per formula unit, formation energy -8.22 eV per formula unit


# Crystal structure (±3 kJ/mol per atom)

Li5Ni4O8
Space group P2_1 (No. 4), 68 atoms in the conventional cell
Cell: a = 8.277 Å, b = 8.021 Å, c = 8.288 Å, β = 90.00 °
Li ×2 at 0.4933 0.0051 0.7504; neighbours 4 O at 1.87–1.92 Å
Li ×2 at 0.3384 0.6294 0.1083; neighbours 5 O at 1.94–2.16 Å
Li ×2 at 0.3642 0.3566 0.4014; neighbours 6 O at 1.99–2.46 Å
Li ×2 at 0.3331 0.1457 0.6131; neighbours 5 O at 1.89–2.31 Å
Li ×2 at 0.3692 0.8511 0.9161; neighbours 5 O at 1.91–2.35 Å
Li ×2 at 0.1522 0.1386 0.3819; neighbours 6 O at 2.02–2.48 Å
Li ×2 at 0.1448 0.8588 0.1061; neighbours 6 O at 1.95–2.27 Å
Li ×2 at 0.1461 0.6569 0.8849; neighbours 6 O at 1.90–2.39 Å
Li ×2 at 0.1314 0.3635 0.5839; neighbours 5 O at 1.91–2.12 Å
Li ×2 at 0.9902 0.9948 0.2454; neighbours 4 O at 1.84–1.86 Å
Ni ×2 at 0.3752 0.1264 0.1261; neighbours 6 O at 2.04–2.11 Å
Ni ×2 at 0.1280 0.8755 0.6251; neighbours 6 O at 2.03–2.11 Å
Ni ×2 at 0.3759 0.8702 0.3723; neighbours 6 O at 1.88–2.11 Å
Ni ×2 at 0.3742 0.6214 0.6245; neighbours 6 O at 1.88–2.13 Å
Ni ×2 at 0.3721 0.3774 0.8748; neighbours 6 O at 1.88–2.12 Å
Ni ×2 at 0.1229 0.6279 0.3728; neighbours 6 O at 1.89–2.12 Å
Ni ×2 at 0.1204 0.3750 0.1259; neighbours 6 O at 1.88–2.16 Å
Ni ×2 at 0.1239 0.1259 0.8792; neighbours 6 O at 1.88–2.15 Å
O ×2 at 0.3764 0.8722 0.1458; neighbours 3 Ni at 1.88–2.09 Å, 3 Li at 1.91–2.00 Å
O ×2 at 0.3944 0.1114 0.3792; neighbours 3 Ni at 1.92–2.11 Å, 3 Li at 1.99–2.02 Å
O ×2 at 0.3694 0.3834 0.6416; neighbours 3 Ni at 1.91–2.11 Å, 3 Li at 1.94–2.03 Å
O ×2 at 0.3812 0.8627 0.6021; neighbours 3 Ni at 1.91–2.11 Å, 3 Li at 1.92–2.31 Å
O ×2 at 0.3781 0.6118 0.8749; neighbours 3 Ni at 1.88–2.08 Å, 3 Li at 1.95–1.97 Å
O ×2 at 0.3546 0.6320 0.3687; neighbours 3 Li at 1.90–2.23 Å, 3 Ni at 1.92–2.13 Å
O ×2 at 0.3810 0.3798 0.1056; neighbours 4 Li at 1.87–2.46 Å, 3 Ni at 1.91–2.16 Å
O ×2 at 0.3526 0.1398 0.8723; neighbours 3 Li at 1.88–2.35 Å, 3 Ni at 1.90–2.11 Å
O ×2 at 0.1219 0.8637 0.3767; neighbours 4 Li at 1.86–2.25 Å, 3 Ni at 1.89–2.10 Å
O ×2 at 0.1470 0.6219 0.6257; neighbours 4 Li at 1.86–2.48 Å, 3 Ni at 1.88–2.11 Å
O ×2 at 0.1179 0.3605 0.8992; neighbours 3 Li at 1.84–2.39 Å, 3 Ni at 1.88–2.12 Å
O ×2 at 0.1257 0.3888 0.3546; neighbours 3 Ni at 1.90–2.11 Å, 3 Li at 1.91–2.03 Å
O ×2 at 0.1270 0.1399 0.1362; neighbours 4 Li at 1.86–2.27 Å, 3 Ni at 1.89–2.13 Å
O ×2 at 0.1051 0.6116 0.1186; neighbours 3 Ni at 1.90–2.12 Å, 3 Li at 1.94–2.01 Å
O ×2 at 0.1352 0.8925 0.8713; neighbours 3 Ni at 1.88–2.12 Å, 3 Li at 1.90–2.00 Å
O ×2 at 0.1056 0.1276 0.6207; neighbours 3 Li at 1.89–2.02 Å, 3 Ni at 1.89–2.15 Å
Volume 137.6 Å³ per formula unit, formation energy −2560 kJ/mol